RSi in P2_13 (No. 198): R = Mn, Tc and Re (calculated, machine-learned potential, ±1.2 kcal/mol per atom)

| compound | a (Å) | volume per formula unit (Å³) | R–Si distance (Å) | formation energy from the elements (kcal/mol) |
| --- | --- | --- | --- | --- |
| MnSi | 4.524 | 23.1 | 2.28 | -17 |
| TcSi | 4.743 | 26.7 | 2.38 | -23 |
| ReSi | 4.765 | 27.0 | 2.38 | -12 |

* * *

ESi2O6 in C2/c (No. 15): E = Ti, Mn, Fe, Co and Ni (±0.03 eV/atom)

- TiSi2O6: a 9.559 Å, b 8.681 Å, c 5.289 Å, β 109.9 °, volume per formula unit 103.2 Å³, E–O distance 1.81 Å, energy of formation -3.183 eV/atom
- MnSi2O6: a 9.332 Å, b 8.406 Å, c 5.242 Å, β 110.5 °, volume per formula unit 96.3 Å³, E–O distance 1.80 Å, energy of formation -2.624 eV/atom
- FeSi2O6: a 9.234 Å, b 8.355 Å, c 5.345 Å, β 107.9 °, volume per formula unit 98.1 Å³, E–O distance 1.78 Å, energy of formation -2.419 eV/atom
- CoSi2O6: a 9.218 Å, b 8.241 Å, c 5.224 Å, β 110.4 °, volume per formula unit 93.0 Å³, E–O distance 1.79 Å, energy of formation -2.239 eV/atom
- NiSi2O6: a 9.228 Å, b 8.272 Å, c 5.207 Å, β 111.1 °, volume per formula unit 92.7 Å³, E–O distance 1.82 Å, energy of formation -2.170 eV/atom

* * *

Sm3MGaS7 in P6_3 (No. 173): M = Mn, Fe, Co and Ni (±3 kJ/mol per atom)

Sm3MnGaS7: a 9.813 Å; c 6.062 Å; M–S distance 2.53 Å; formation energy -2180 kJ/mol. Sm3FeGaS7: a 9.763 Å; c 6.050 Å; M–S distance 2.49 Å; formation energy -2064 kJ/mol. Sm3CoGaS7: a 9.732 Å; c 6.035 Å; M–S distance 2.47 Å; formation energy -2043 kJ/mol. Sm3NiGaS7: a 9.681 Å; c 6.099 Å; M–S distance 2.44 Å; formation energy -2053 kJ/mol.

* * *

SmZO3 in Pnma (No. 62): Z = Dy, Er, Tm and Lu

| compound | a (Å) | b (Å) | c (Å) | volume per formula unit (Å³) | Z–O distance (Å) | formation energy (kJ/mol) |
| --- | --- | --- | --- | --- | --- | --- |
| SmDyO3 | 5.981 | 8.421 | 5.728 | 72.1 | 2.22 | -1814 |
| SmErO3 | 5.960 | 8.341 | 5.702 | 70.9 | 2.20 | -1834 |
| SmTmO3 | 5.945 | 8.301 | 5.685 | 70.1 | 2.19 | -1839 |
| SmLuO3 | 5.922 | 8.239 | 5.660 | 69.0 | 2.18 | -1849 |